# Crystal structures (computed, ±1.2 kcal/mol per atom)

TiNiSi
Space group Pnma (No. 62), 12 atoms in the conventional cell
Cell: a = 6.142 Å, b = 3.649 Å, c = 7.001 Å
Ti ×4 at 0.4771 0.2500 0.8197; neighbours 5 Si at 2.58–2.63 Å, 6 Ni at 2.75–2.89 Å, 6 Ti at 3.13–3.65 Å
Si ×4 at 0.7343 0.2500 0.3773; neighbours 4 Ni at 2.30–2.35 Å, 5 Ti at 2.58–2.63 Å
Ni ×4 at 0.3592 0.2500 0.4401; neighbours 4 Si at 2.30–2.35 Å, 2 Ni at 2.65 Å, 6 Ti at 2.75–2.89 Å
Volume 39.2 Å³ per formula unit, formation energy -58 kcal/mol

---

Zr2HBr2
Space group C2/m (No. 12), 20 atoms in the conventional cell
Cell: a = 19.388 Å, b = 3.518 Å, c = 5.882 Å, β = 100.36 °
Zr ×4 at 0.1839 0.0000 0.4473; neighbours 1 H at 2.14 Å, 3 Br at 2.71–2.77 Å
Zr ×4 at 0.3177 0.0000 0.0532; neighbours 3 H at 2.06–2.09 Å, 3 Br at 2.71 Å
H ×4 at 0.2147 0.0000 0.1151; neighbours 4 Zr at 2.06–2.14 Å
Br ×4 at 0.0863 0.0000 0.7238; neighbours 3 Zr at 2.71 Å
Br ×4 at 0.4159 0.0000 0.7775; neighbours 3 Zr at 2.71–2.77 Å
Volume 98.7 Å³ per formula unit, formation energy -121 kcal/mol